Crystal structures (computed, from a machine-learned potential, ±0.03 eV/atom)

BaMn4O8
Space group P1 (No. 1), 78 atoms in the conventional cell
Cell: a = 5.716 Å, b = 12.749 Å, c = 12.903 Å, α = 88.47 °, β = 83.89 °, γ = 83.20 °
Ba: neighbours 9 to 10 O at 2.46–3.59 Å
Mn: neighbours 6 O at 1.83–2.68 Å
O: neighbours 2 to 4 Mn at 1.83–2.68 Å, 0 to 2 Ba at 2.46–3.59 Å
Volume 154.7 Å³ per formula unit, formation energy -2.188 eV/atom

---

Ga5P3S3
Space group Pmm2 (No. 25), 11 atoms in the conventional cell
Cell: a = 3.777 Å, b = 11.291 Å, c = 5.395 Å
Ga ×2 at 0.0000 0.8440 0.9985; neighbours 3 S at 2.21–2.35 Å, 1 P at 2.36 Å
Ga ×1 at 0.0000 0.5000 0.0104; neighbours 4 P at 2.34 Å
Ga ×2 at 0.5000 0.3287 0.5066; neighbours 1 S at 2.30 Å, 3 P at 2.34 Å
P ×2 at 0.0000 0.3266 0.2516; neighbours 4 Ga at 2.34–2.36 Å
P ×1 at 0.5000 0.5000 0.7544; neighbours 4 Ga at 2.34 Å
S ×2 at 0.5000 0.8425 0.7384; neighbours 3 Ga at 2.30–2.35 Å
S ×1 at 0.0000 0.0000 0.2449; neighbours 2 Ga at 2.21 Å
Volume 230.0 Å³ per formula unit, formation energy -0.667 eV/atom


Crystal structures (±0.05 eV/atom)

### Mg7Si4
Space group Pm (No. 6), 22 atoms in the conventional cell
Cell: a = 10.313 Å, b = 3.198 Å, c = 13.073 Å, β = 94.95 °
Mg ×1; neighbours 4 Si at 2.88–2.91 Å, 8 Mg at 3.17–3.38 Å
Mg ×1; neighbours 2 Si at 2.81–2.90 Å, 10 Mg at 3.17–3.23 Å
Mg ×1; neighbours 4 Si at 2.78 Å, 8 Mg at 3.18–3.26 Å
Mg ×1; neighbours 4 Si at 2.70 Å, 9 Mg at 3.20–3.38 Å
Mg ×1; neighbours 8 Si at 2.77–2.98 Å, 5 Mg at 2.91–3.35 Å
Mg ×1; neighbours 4 Si at 2.71–2.75 Å, 8 Mg at 2.99–3.20 Å
Mg ×1; neighbours 4 Si at 2.79–2.82 Å, 9 Mg at 2.99–3.46 Å
Mg ×1; neighbours 4 Si at 2.84–3.13 Å, 9 Mg at 3.11–3.26 Å
Mg ×1; neighbours 2 Si at 2.78–2.90 Å, 11 Mg at 3.15–3.48 Å
Mg ×1; neighbours 2 Si at 2.86 Å, 11 Mg at 3.20–3.48 Å
Mg ×1; neighbours 6 Si at 2.74–2.99 Å, 6 Mg at 2.91–3.43 Å
Mg ×1; neighbours 6 Si at 2.80–3.02 Å, 7 Mg at 2.99–3.30 Å
Mg ×1; neighbours 4 Si at 2.69–2.73 Å, 7 Mg at 2.99–3.20 Å
Mg ×1; neighbours 1 Si at 2.75 Å, 12 Mg at 3.09–3.46 Å
Si ×1; neighbours 1 Si at 2.40 Å, 7 Mg at 2.78–2.99 Å
Si ×1; neighbours 8 Mg at 2.70–2.88 Å
Si ×1; neighbours 1 Si at 2.40 Å, 7 Mg at 2.71–2.87 Å
Si ×1; neighbours 2 Si at 2.39 Å, 5 Mg at 2.78–3.02 Å
Si ×1; neighbours 8 Mg at 2.71–2.90 Å
Si ×1; neighbours 1 Si at 2.43 Å, 7 Mg at 2.78–2.98 Å
Si ×1; neighbours 2 Si at 2.40–2.43 Å, 6 Mg at 2.69–3.13 Å
Si ×1; neighbours 1 Si at 2.39 Å, 7 Mg at 2.75–2.96 Å
Volume 214.8 Å³ per formula unit, formation energy 0.075 eV/atom

### PbH12C2N2I6
Space group P1 (No. 1), 46 atoms in the conventional cell
Cell: a = 8.512 Å, b = 8.524 Å, c = 11.649 Å, α = 88.25 °, β = 88.54 °, γ = 89.29 °
H ×1; neighbours 1 C at 1.09 Å
H ×1; neighbours 1 C at 1.08 Å
H ×1; neighbours 1 C at 1.09 Å
H ×1; neighbours 1 N at 1.03 Å
H ×1; neighbours 1 N at 1.02 Å
H ×1; neighbours 1 N at 1.03 Å
H ×1; neighbours 1 N at 1.02 Å
H ×1; neighbours 1 N at 1.03 Å
H ×1; neighbours 1 N at 1.03 Å
H ×1; neighbours 1 C at 1.09 Å
H ×1; neighbours 1 C at 1.09 Å
H ×1; neighbours 1 C at 1.08 Å
H ×1; neighbours 1 N at 1.03 Å
H ×1; neighbours 1 N at 1.02 Å
H ×1; neighbours 1 N at 1.03 Å
H ×1; neighbours 1 C at 1.09 Å
H ×1; neighbours 1 C at 1.08 Å
H ×1; neighbours 1 C at 1.09 Å
H ×1; neighbours 1 N at 1.03 Å
H ×1; neighbours 1 N at 1.02 Å
H ×1; neighbours 1 N at 1.03 Å
H ×1; neighbours 1 C at 1.09 Å
H ×1; neighbours 1 C at 1.08 Å
H ×1; neighbours 1 C at 1.09 Å
Pb ×1; neighbours 6 I at 2.90–2.99 Å
Pb ×1; neighbours 6 I at 2.91–2.98 Å
C ×1; neighbours 3 H at 1.08 Å, 1 N at 1.48 Å
C ×1; neighbours 3 H at 1.08 Å, 1 N at 1.48 Å
C ×1; neighbours 3 H at 1.08 Å, 1 N at 1.48 Å
C ×1; neighbours 3 H at 1.08 Å, 1 N at 1.48 Å
I ×1; neighbours 1 Pb at 2.97 Å
I ×1; neighbours 1 Pb at 2.91 Å
I ×1; neighbours 1 Pb at 2.95 Å
I ×1; neighbours 1 Pb at 2.91 Å
I ×1; neighbours 1 Pb at 2.92 Å
I ×1; neighbours 1 Pb at 2.94 Å
I ×1; neighbours 1 Pb at 2.97 Å
I ×1; neighbours 1 Pb at 2.90 Å
I ×1; neighbours 1 Pb at 2.98 Å
I ×1; neighbours 1 Pb at 2.99 Å
I ×1; neighbours 1 Pb at 2.98 Å
I ×1; neighbours 1 Pb at 2.98 Å
N ×1; neighbours 3 H at 1.02 Å, 1 C at 1.48 Å
N ×1; neighbours 3 H at 1.02 Å, 1 C at 1.48 Å
N ×1; neighbours 3 H at 1.02 Å, 1 C at 1.48 Å
N ×1; neighbours 3 H at 1.02 Å, 1 C at 1.48 Å
Volume 422.2 Å³ per formula unit, formation energy -0.303 eV/atom

### Er3Rh2
Space group I4/mcm (No. 140), 140 atoms in the conventional cell
Cell: a = 11.019 Å, c = 24.771 Å
Er ×32; neighbours 6 Rh at 2.84–3.36 Å, 9 Er at 3.40–3.66 Å
Er ×32; neighbours 6 Rh at 2.72–3.39 Å, 9 Er at 3.27–3.86 Å
Er ×8; neighbours 5 Rh at 2.67–3.92 Å, 10 Er at 3.44–3.67 Å
Er ×8; neighbours 6 Rh at 2.82–3.16 Å, 11 Er at 3.41–3.86 Å
Er ×4; neighbours 4 Rh at 2.88 Å, 10 Er at 3.41–3.57 Å
Rh ×16; neighbours 8 Er at 2.67–3.18 Å, 1 Rh at 3.24 Å
Rh ×16; neighbours 10 Er at 2.88–3.39 Å, 1 Rh at 3.24 Å
Rh ×8; neighbours 9 Er at 2.81–3.92 Å, 1 Rh at 2.99 Å
Rh ×8; neighbours 8 Er at 2.84–2.91 Å, 2 Rh at 2.90–3.29 Å
Rh ×4; neighbours 8 Er at 2.99 Å, 2 Rh at 3.29 Å
Rh ×4; neighbours 8 Er at 2.85 Å, 2 Rh at 2.90 Å
Volume 107.4 Å³ per formula unit, formation energy -0.772 eV/atom
Same arrangement of atoms: Y3Rh2, Er3Ir2, Y3Ir2